## Crystal structures (calculated, ±0.7 kcal/mol per atom)

Ti5S8
Space group C2/m (No. 12), 26 atoms in the conventional cell
Cell: a = 11.422 Å, b = 6.839 Å, c = 8.160 Å, β = 133.71 °
Ti ×4 at 0.5000 0.7655 0.0000
Ti ×4 at 0.2570 0.0000 0.5114
Ti ×2 at 0.5000 0.5000 0.5000
S ×4 at 0.5450 0.0000 0.8329
S ×8 at 0.7071 0.7510 0.6710
S ×4 at 0.5371 0.5000 0.8325
Volume 230.4 Å³ per formula unit, formation energy -465 kcal/mol

TiS
Space group P6_3/mmc (No. 194), 4 atoms in the conventional cell
Cell: a = 3.263 Å, c = 6.396 Å
Ti ×2 at 0.0000 0.0000 0.0000
S ×2 at 0.3333 0.6667 0.2500
Volume 29.5 Å³ per formula unit

Ti3S4
Space group Cm (No. 8), 14 atoms in the conventional cell
Cell: a = 5.958 Å, b = 3.440 Å, c = 11.558 Å, β = 90.18 °
Ti ×2 at 0.3350 0.0000 0.7524
Ti ×2 at 0.1669 0.5000 0.5130
Ti ×2 at 0.1653 0.5000 0.2386
S ×2 at 0.0010 0.0000 0.6278
S ×2 at 0.4980 0.5000 0.1218
S ×2 at 0.3328 0.0000 0.3750
S ×2 at 0.1691 0.5000 0.8715
Volume 118.4 Å³ per formula unit, formation energy -238 kcal/mol

Ti2S3
Space group C2/c (No. 15), 40 atoms in the conventional cell
Cell: a = 10.296 Å, b = 5.934 Å, c = 11.730 Å, β = 106.78 °
Ti ×8 at 0.8761 0.4154 0.3789
Ti ×8 at 0.5442 0.4168 0.3831
S ×8 at 0.6651 0.4209 0.7476
S ×4 at 0.0000 0.4142 0.7500
S ×4 at 0.7500 0.2500 0.5000
S ×8 at 0.5911 0.7531 0.4990
Volume 85.8 Å³ per formula unit, formation energy -179 kcal/mol


Ti5S8
Space group Cm (No. 8), 26 atoms in the conventional cell
Cell: a = 23.609 Å, b = 3.406 Å, c = 5.911 Å, β = 103.78 °
Ti ×2 at 0.2429 0.0000 0.9125
Ti ×2 at 0.3765 0.0000 0.0364
Ti ×2 at 0.3759 0.5000 0.5534
Ti ×2 at 0.1245 0.5000 0.9550
Ti ×2 at 0.1210 0.0000 0.4495
S ×2 at 0.1873 0.5000 0.6725
S ×2 at 0.1877 0.0000 0.1959
S ×2 at 0.4381 0.5000 0.9364
S ×2 at 0.4344 0.0000 0.4341
S ×2 at 0.0610 0.5000 0.2278
S ×2 at 0.0633 0.0000 0.7342
S ×2 at 0.3106 0.0000 0.6484
S ×2 at 0.3100 0.5000 0.1486
Volume 230.8 Å³ per formula unit, formation energy -453 kcal/mol

TiS2
Space group Pnnm (No. 58), 6 atoms in the conventional cell
Cell: a = 5.383 Å, b = 6.054 Å, c = 3.396 Å
Ti ×2 at 0.0000 0.0000 0.0000
S ×4 at 0.2449 0.6536 0.0000
Volume 55.3 Å³ per formula unit, formation energy -90 kcal/mol